## Crystal structures (computed, from a machine-learned potential, ±0.7 kcal/mol per atom)

### Li3FeVP4O14
Space group P1 (No. 1), 23 atoms in the conventional cell
Cell: a = 4.912 Å, b = 6.966 Å, c = 8.136 Å, α = 90.28 °, β = 90.45 °, γ = 108.85 °
Li ×1 at 0.1651 0.6631 0.1452; neighbours 4 O at 1.90–2.03 Å
Li ×1 at 0.2836 0.0957 0.8370; neighbours 4 O at 1.89–2.08 Å
Li ×1 at 0.8247 0.3420 0.6431; neighbours 4 O at 1.95–2.10 Å
V ×1 at 0.2120 0.7245 0.4957; neighbours 6 O at 1.96–2.06 Å
Fe ×1 at 0.7979 0.2754 0.0132; neighbours 6 O at 1.98–2.23 Å
P ×1 at 0.3971 0.5260 0.8185; neighbours 4 O at 1.50–1.60 Å
P ×1 at 0.2161 0.0813 0.2168; neighbours 4 O at 1.49–1.61 Å
P ×1 at 0.7955 0.9135 0.7050; neighbours 4 O at 1.49–1.60 Å
P ×1 at 0.5965 0.4780 0.3206; neighbours 4 O at 1.50–1.60 Å
O ×1 at 0.0796 0.8765 0.6702; neighbours 1 P at 1.53 Å, 1 V at 2.00 Å, 1 Li at 2.04 Å
O ×1 at 0.1495 0.8815 0.3077; neighbours 1 P at 1.52 Å, 1 V at 1.96 Å, 1 Li at 2.03 Å
O ×1 at 0.2018 0.5029 0.9629; neighbours 1 P at 1.50 Å, 1 Li at 1.90 Å, 1 Fe at 2.15 Å
O ×1 at 0.2332 0.5188 0.6573; neighbours 1 P at 1.53 Å, 1 V at 1.98 Å, 1 Li at 1.99 Å
O ×1 at 0.3716 0.5853 0.3260; neighbours 1 P at 1.52 Å, 1 Li at 1.96 Å, 1 V at 1.99 Å
O ×1 at 0.6083 0.9063 0.5578; neighbours 1 P at 1.49 Å, 1 V at 2.01 Å
O ×1 at 0.6282 0.7471 0.8354; neighbours 2 P at 1.60 Å
O ×1 at 0.4281 0.2414 0.3416; neighbours 2 P at 1.60 Å
O ×1 at 0.3774 0.0720 0.0595; neighbours 1 P at 1.52 Å, 1 Li at 1.89 Å, 1 Fe at 2.13 Å
O ×1 at 0.5581 0.3724 0.8133; neighbours 1 P at 1.52 Å, 2 Li at 1.97 Å, 1 Fe at 2.23 Å
O ×1 at 0.7517 0.5083 0.1592; neighbours 1 P at 1.50 Å, 1 Li at 1.97 Å, 1 Fe at 2.08 Å
O ×1 at 0.7996 0.5262 0.4684; neighbours 1 P at 1.52 Å, 1 Li at 1.95 Å, 1 V at 2.06 Å
O ×1 at 0.8749 0.1146 0.7973; neighbours 1 P at 1.52 Å, 2 Li at 2.08–2.10 Å, 1 Fe at 2.18 Å
O ×1 at 0.9553 0.1429 0.1879; neighbours 1 P at 1.49 Å, 1 Fe at 1.98 Å
Volume 263.5 Å³ per formula unit, formation energy −1343 kcal/mol

---

### Li4Fe5WP6O24
Space group P1 (No. 1), 40 atoms in the conventional cell
Cell: a = 8.131 Å, b = 8.397 Å, c = 8.550 Å, α = 119.23 °, β = 90.89 °, γ = 115.41 °
Li ×1 at 0.7567 0.8975 0.6320; neighbours 5 O at 1.96–2.24 Å
Li ×1 at 0.1809 0.1327 0.3962; neighbours 4 O at 1.92–2.12 Å
Li ×1 at 0.2466 0.5269 0.1113; neighbours 4 O at 1.93–2.00 Å
Li ×1 at 0.1991 0.8232 0.7131; neighbours 4 O at 1.92–2.18 Å
Fe ×1 at 0.9186 0.8524 0.9631; neighbours 5 O at 2.00–2.19 Å
Fe ×1 at 0.9624 0.3345 0.6909; neighbours 5 O at 1.98–2.39 Å
Fe ×1 at 0.5036 0.0118 0.4908; neighbours 6 O at 2.03–2.41 Å
Fe ×1 at 0.5199 0.6930 0.8464; neighbours 6 O at 2.03–2.52 Å
Fe ×1 at 0.9877 0.6423 0.3248; neighbours 5 O at 1.99–2.49 Å
P ×1 at 0.7287 0.4689 0.5494; neighbours 4 O at 1.52–1.54 Å
P ×1 at 0.7464 0.7791 0.2466; neighbours 4 O at 1.52–1.55 Å
P ×1 at 0.7924 0.1945 0.9601; neighbours 4 O at 1.53–1.55 Å
P ×1 at 0.2269 0.8143 0.0400; neighbours 4 O at 1.51–1.59 Å
P ×1 at 0.2624 0.2264 0.7587; neighbours 4 O at 1.52–1.58 Å
P ×1 at 0.3032 0.5557 0.4640; neighbours 4 O at 1.52–1.57 Å
W ×1 at 0.4520 0.2784 0.1341; neighbours 6 O at 1.97–2.13 Å
O ×1 at 0.9607 0.8683 0.3166; neighbours 1 P at 1.54 Å, 1 Li at 1.92 Å, 1 Fe at 2.04 Å
O ×1 at 0.9763 0.4020 0.0923; neighbours 1 P at 1.53 Å, 1 Li at 1.95 Å, 1 Fe at 1.99 Å
O ×1 at 0.9041 0.6394 0.5453; neighbours 1 P at 1.54 Å, 1 Fe at 2.02 Å, 1 Li at 2.18 Å
O ×1 at 0.6975 0.5756 0.7402; neighbours 1 P at 1.52 Å, 2 Fe at 2.06 Å
O ×1 at 0.5538 0.3669 0.3922; neighbours 1 P at 1.53 Å, 1 W at 1.98 Å
O ×1 at 0.7544 0.2865 0.5204; neighbours 1 P at 1.54 Å, 2 Fe at 1.98–2.22 Å
O ×1 at 0.7134 0.8212 0.0983; neighbours 1 P at 1.52 Å, 2 Fe at 2.04–2.11 Å
O ×1 at 0.6632 0.8711 0.4034; neighbours 1 P at 1.52 Å, 1 Li at 1.96 Å, 1 Fe at 2.03 Å
O ×1 at 0.3352 0.8039 0.8960; neighbours 1 P at 1.51 Å, 1 Li at 2.01 Å, 1 Fe at 2.03 Å
O ×1 at 0.7310 0.1737 0.7776; neighbours 1 P at 1.53 Å, 1 Li at 2.14 Å, 2 Fe at 2.18–2.39 Å
O ×1 at 0.2163 0.0242 0.1245; neighbours 1 P at 1.59 Å, 1 Li at 2.12 Å, 1 W at 2.13 Å, 1 Fe at 2.19 Å
O ×1 at 0.3570 0.4639 0.8955; neighbours 1 P at 1.52 Å, 1 Li at 2.00 Å, 1 Fe at 2.06 Å
O ×1 at 0.6680 0.5420 0.1665; neighbours 1 P at 1.55 Å, 1 W at 2.03 Å, 1 Fe at 2.49 Å
O ×1 at 0.8221 0.0073 0.9072; neighbours 1 P at 1.54 Å, 2 Fe at 2.00–2.52 Å, 1 Li at 2.02 Å
O ×1 at 0.3071 0.8103 0.1980; neighbours 1 P at 1.51 Å, 1 Li at 1.93 Å, 1 Fe at 2.26 Å
O ×1 at 0.6349 0.1792 0.0601; neighbours 1 P at 1.55 Å, 1 W at 1.97 Å
O ×1 at 0.3433 0.1515 0.5937; neighbours 1 P at 1.53 Å, 1 Li at 2.03 Å, 1 Fe at 2.05 Å
O ×1 at 0.2854 0.1310 0.8717; neighbours 1 P at 1.58 Å, 1 Li at 2.00 Å, 1 W at 2.04 Å
O ×1 at 0.2453 0.7140 0.4725; neighbours 1 P at 1.56 Å, 1 Li at 1.92 Å, 2 Fe at 2.11–2.41 Å
O ×1 at 0.4963 0.6914 0.6068; neighbours 1 P at 1.52 Å, 1 Li at 2.00 Å, 1 Fe at 2.05 Å
O ×1 at 0.3162 0.4388 0.2590; neighbours 1 P at 1.57 Å, 1 Li at 1.93 Å, 1 W at 2.02 Å
O ×1 at 0.1615 0.3959 0.5006; neighbours 1 P at 1.52 Å, 1 Li at 2.02 Å, 1 Fe at 2.39 Å
O ×1 at 0.0183 0.6413 0.9272; neighbours 1 P at 1.54 Å, 2 Fe at 2.15–2.19 Å
O ×1 at 0.0513 0.1460 0.6895; neighbours 1 P at 1.53 Å, 1 Fe at 2.00 Å, 1 Li at 2.24 Å
Volume 441.0 Å³ per formula unit, formation energy −2078 kcal/mol

---

### Li2ZnFeP2O8
Space group P2_1/m (No. 11), 28 atoms in the conventional cell
Cell: a = 4.668 Å, b = 5.934 Å, c = 10.166 Å, β = 90.21 °
Li ×2 at 0.5000 0.0000 0.5000; neighbours 6 O at 2.07–2.17 Å
Li ×2 at 0.0000 0.0000 0.0000; neighbours 6 O at 2.07–2.14 Å
Zn ×2 at 0.5249 0.7500 0.2177; neighbours 6 O at 2.04–2.21 Å
Fe ×2 at 0.0275 0.2500 0.2795; neighbours 6 O at 2.04–2.22 Å
P ×2 at 0.0833 0.7500 0.4044; neighbours 4 O at 1.52–1.55 Å
P ×2 at 0.5839 0.2500 0.0925; neighbours 4 O at 1.52–1.55 Å
O ×2 at 0.7938 0.2500 0.4553; neighbours 1 P at 1.53 Å, 2 Li at 2.07 Å, 1 Fe at 2.10 Å
O ×2 at 0.7578 0.7500 0.3999; neighbours 1 P at 1.52 Å, 1 Zn at 2.14 Å, 2 Li at 2.17 Å
O ×2 at 0.2589 0.2500 0.0942; neighbours 1 P at 1.52 Å, 2 Li at 2.14 Å, 1 Fe at 2.17 Å
O ×2 at 0.2918 0.7500 0.0475; neighbours 1 P at 1.54 Å, 1 Zn at 2.04 Å, 2 Li at 2.07 Å
O ×4 at 0.2195 0.9549 0.3333; neighbours 1 P at 1.55 Å, 1 Fe at 2.04 Å, 1 Li at 2.15 Å, 1 Zn at 2.21 Å
O ×4 at 0.7197 0.0442 0.1637; neighbours 1 P at 1.55 Å, 1 Zn at 2.04 Å, 1 Li at 2.14 Å, 1 Fe at 2.22 Å
Volume 140.8 Å³ per formula unit, formation energy −783 kcal/mol


## Crystal structures (±3 kJ/mol per atom)

### Li3ZnFe2P3O12
Space group Pm (No. 6), 84 atoms in the conventional cell
Cell: a = 10.191 Å, b = 5.944 Å, c = 13.995 Å, β = 90.00 °
Li: neighbours 6 O at 2.06–2.17 Å
Zn: neighbours 6 O at 2.04–2.22 Å
Fe: neighbours 6 O at 2.04–2.23 Å
P: neighbours 4 O at 1.52–1.55 Å
O: neighbours 1 P at 1.52–1.55 Å, 1 to 2 Li at 2.06–2.17 Å, 0 to 2 Fe at 2.04–2.23 Å, 0 to 2 Zn at 2.04–2.22 Å
Volume 211.9 Å³ per formula unit, formation energy −4887 kJ/mol

### Li2FeZr7P12O48
Space group P1 (No. 1), 70 atoms in the conventional cell
Cell: a = 8.858 Å, b = 8.932 Å, c = 12.343 Å, α = 90.46 °, β = 90.67 °, γ = 90.32 °
Li: neighbours 4 O at 1.92–2.11 Å
Zr: neighbours 6 O at 1.98–2.25 Å
Fe: neighbours 6 O at 1.93–2.04 Å
P: neighbours 4 O at 1.49–1.57 Å
O: neighbours 1 P at 1.49–1.57 Å, 0 to 1 Zr at 1.98–2.25 Å, 0 to 1 Fe at 1.93–2.04 Å, 0 to 1 Li at 1.92–2.11 Å
Volume 976.4 Å³ per formula unit, formation energy −19019 kJ/mol